Crystal structures (calculated, ±1.2 kcal/mol per atom)

### Er2CuIn3
Space group P3m1 (No. 156), 6 atoms in the conventional cell
Cell: a = 4.624 Å, c = 7.303 Å
Er ×1 at 0.0000 0.0000 0.7250
Er ×1 at 0.0000 0.0000 0.2630
In ×1 at 0.3333 0.6667 0.4816
In ×1 at 0.3333 0.6667 0.0501
In ×1 at 0.6667 0.3333 0.9360
Cu ×1 at 0.6667 0.3333 0.5442
Volume 135.3 Å³ per formula unit, formation energy -74 kcal/mol
Same arrangement of atoms: Tm2CuGa3, Nd2CuIn3, Pr2CuIn3

### KCu3Er2Se5
Space group Cmcm (No. 63), 44 atoms in the conventional cell
Cell: a = 4.084 Å, b = 14.225 Å, c = 16.713 Å
K ×4 at 0.5000 0.0626 0.7500
Er ×8 at 0.5000 0.1907 0.4056
Cu ×4 at 0.0000 0.1590 0.2500
Cu ×8 at 0.5000 0.4151 0.4705
Se ×8 at 0.0000 0.0584 0.3800
Se ×4 at 0.5000 0.2525 0.2500
Se ×8 at 0.5000 0.1681 0.5716
Volume 242.8 Å³ per formula unit, formation energy -347 kcal/mol

Crystal structure (±0.03 eV per atom)

### K3Er4Cu5Te10
Space group Pmn2_1 (No. 31), 44 atoms in the conventional cell
Cell: a = 4.289 Å, b = 16.375 Å, c = 17.463 Å
K ×2 at 0.5000 0.0816 0.3317; neighbours 8 Te at 3.43–4.10 Å, 3 K at 3.94–4.29 Å, 2 Er at 4.34–4.38 Å
K ×2 at 0.5000 0.4218 0.6592; neighbours 7 Te at 3.40–3.55 Å, 2 Cu at 3.59 Å, 3 K at 4.05–4.29 Å, 2 Er at 4.12–4.47 Å
K ×2 at 0.5000 0.2482 0.4941; neighbours 8 Te at 3.54–3.97 Å, 4 K at 3.94–4.29 Å, 2 Er at 4.78–4.85 Å
Er ×2 at 0.5000 0.5363 0.4490; neighbours 6 Te at 2.96–3.15 Å, 5 Cu at 3.10–3.71 Å, 2 K at 4.12–4.78 Å, 2 Er at 4.29 Å
Er ×2 at 0.5000 0.9592 0.5548; neighbours 6 Te at 2.98–3.07 Å, 4 Cu at 3.51–3.55 Å, 2 Er at 4.29 Å, 2 K at 4.38–4.85 Å
Er ×2 at 0.5000 0.3157 0.2150; neighbours 6 Te at 2.96–3.13 Å, 3 Cu at 2.99–3.51 Å, 2 Er at 4.29 Å, 1 K at 4.34 Å
Er ×2 at 0.5000 0.1845 0.7861; neighbours 6 Te at 2.91–3.12 Å, 5 Cu at 3.06–3.49 Å, 2 Er at 4.29 Å, 1 K at 4.47 Å
Cu ×2 at 0.5000 0.5880 0.8460; neighbours 4 Te at 2.64–2.67 Å, 4 Er at 3.46–3.51 Å
Cu ×2 at 0.5000 0.9079 0.1541; neighbours 4 Te at 2.63–2.75 Å, 4 Er at 3.49–3.51 Å
Cu ×2 at 0.5000 0.3087 0.0440; neighbours 1 Cu at 2.53 Å, 4 Te at 2.61–2.67 Å, 3 Er at 2.99–3.71 Å
Cu ×2 at 0.5000 0.1819 0.9614; neighbours 1 Cu at 2.53 Å, 4 Te at 2.61–2.74 Å, 3 Er at 3.06–3.55 Å
Cu ×2 at 0.5000 0.6525 0.3084; neighbours 4 Te at 2.61–2.78 Å, 3 Er at 3.10–3.45 Å, 2 K at 3.59 Å
Te ×2 at 0.5000 0.5770 0.9969; neighbours 1 Cu at 2.64 Å, 2 Er at 2.96 Å, 4 K at 3.55–3.58 Å
Te ×2 at 0.5000 0.9237 0.0041; neighbours 1 Cu at 2.63 Å, 2 Er at 3.01 Å, 4 K at 3.54–3.70 Å
Te ×2 at 0.5000 0.8815 0.3962; neighbours 2 Cu at 2.64 Å, 3 Er at 3.05–3.08 Å, 1 K at 3.46 Å
Te ×2 at 0.5000 0.6200 0.6020; neighbours 2 Cu at 2.64 Å, 3 Er at 3.00–3.10 Å, 1 K at 3.40 Å
Te ×2 at 0.5000 0.4845 0.2855; neighbours 3 Cu at 2.67–2.78 Å, 2 Er at 2.98–3.03 Å, 2 K at 3.44 Å
Te ×2 at 0.5000 0.0238 0.7143; neighbours 2 Cu at 2.64 Å, 2 Er at 2.91–2.98 Å, 2 K at 3.43 Å
Te ×2 at 0.5000 0.3343 0.8964; neighbours 4 Cu at 2.61–2.74 Å, 3 Er at 3.12–3.15 Å
Te ×2 at 0.5000 0.1615 0.1094; neighbours 2 Cu at 2.61–2.67 Å, 3 Er at 3.07–3.13 Å, 1 K at 4.10 Å
Te ×2 at 0.5000 0.7434 0.1853; neighbours 2 Cu at 2.61–2.75 Å, 2 Er at 3.01 Å, 4 K at 3.48–3.97 Å
Te ×2 at 0.5000 0.7465 0.8163; neighbours 1 Cu at 2.65 Å, 2 Er at 2.96 Å, 4 K at 3.55–3.78 Å
Volume 613.3 Å³ per formula unit, formation energy -25.01 eV per formula unit